## Crystal structure (calculated, ±0.03 eV/atom)

### Bi4N2Se3
Space group Pnma (No. 62), 36 atoms in the conventional cell
Cell: a = 6.991 Å, b = 10.877 Å, c = 10.994 Å
Bi ×4 at 0.5914 0.2500 0.3136; neighbours 2 N at 2.31 Å, 4 Se at 2.97–3.16 Å
Bi ×4 at 0.7311 0.2500 0.9664; neighbours 2 N at 2.23 Å, 2 Se at 2.64–3.26 Å
Bi ×8 at 0.6809 0.4414 0.5964; neighbours 2 N at 2.23–2.37 Å, 5 Se at 2.96–3.37 Å
Se ×4 at 0.9464 0.2500 0.7689; neighbours 6 Bi at 2.64–3.37 Å
Se ×8 at 0.6118 0.5607 0.8620; neighbours 5 Bi at 2.96–3.31 Å
N ×8 at 0.5531 0.6221 0.5460; neighbours 4 Bi at 2.23–2.37 Å
Volume 209.0 Å³ per formula unit, formation energy 0.187 eV/atom